Li2Co3MO8 in P6_3mc (No. 186): M = Ti, V, Cr, Mn, Fe and Ni (computed, from a machine-learned potential, ±0.7 kcal/mol per atom)

compound: Li2Co3TiO8, Li2Co3VO8, Li2Co3CrO8, Li2Co3MnO8, Li2Co3FeO8, Li2Co3NiO8
a (Å): 5.629, 5.625, 5.598, 5.592, 5.611, 5.573
c (Å): 9.162, 9.027, 9.021, 9.008, 9.228, 9.003
volume per formula unit (Å³): 125.7, 123.7, 122.4, 122.0, 125.8, 121.1
formation energy (kcal/mol): -617, -578, -532, -522, -484, -446

---

Crystal structures of Li4CoO4 (±7 meV/atom)

A) Pm, 90.5 Å³ per formula unit, energy above the lowest 31 meV/atom; a = 6.640 Å, b = 7.037 Å, c = 7.747 Å, β = 90.9 °
   Li: 4 O at 1.85–2.27 Å
   Co: 4 O at 1.75–1.90 Å
   O: 1 Co at 1.75–1.90 Å, 3 to 5 Li at 1.85–2.27 Å
B) P2_1, 88.8 Å³ per formula unit, energy above the lowest 0 meV/atom; a = 8.168 Å, b = 5.555 Å, c = 15.718 Å, β = 95.3 °
   Li: 4 to 6 O at 1.83–2.47 Å
   Co: 4 O at 1.75–1.82 Å
   O: 1 Co at 1.75–1.82 Å, 3 to 5 Li at 1.83–2.47 Å
C) Pnnm, 92.6 Å³ per formula unit, energy above the lowest 46 meV/atom; a = 6.476 Å, b = 9.231 Å, c = 6.196 Å
   Li: 4 O at 1.85–2.21 Å
   Co: 4 O at 1.77–1.86 Å
   O: 1 Co at 1.77–1.86 Å, 4 Li at 1.85–2.21 Å

---

Relaxed crystal structure (±0.03 eV/atom)

### Li5Co3O8
Space group P-1 (No. 2), 16 atoms in the conventional cell
Cell: a = 2.804 Å, b = 6.253 Å, c = 7.543 Å, α = 86.44 °, β = 79.51 °, γ = 77.19 °
Li ×2 at 0.3788 0.3596 0.3771
Li ×2 at 0.8826 0.8792 0.8690
Li ×1 at 0.0000 0.0000 0.5000
Co ×2 at 0.2474 0.2451 0.7445
Co ×1 at 0.5000 0.5000 0.0000
O ×2 at 0.8045 0.3117 0.5846
O ×2 at 0.3213 0.7924 0.0806
O ×2 at 0.5746 0.0398 0.3037
O ×2 at 0.0612 0.5455 0.8287
Volume 126.8 Å³ per formula unit, formation energy -1.703 eV/atom

---

Crystal structures of Li10Co4O9 (±7 meV/atom)

1) P4_2/nmc, 215.2 Å³ per formula unit, relative energy 0 meV/atom; a = 9.664 Å, c = 4.608 Å
   Li: 4 O at 1.88–2.07 Å
   Co: 4 O at 1.98 Å
   O: 0 to 6 Li at 1.88–2.07 Å, 1 to 4 Co at 1.98 Å
2) P-1, 231.0 Å³ per formula unit, relative energy 74 meV/atom; a = 7.475 Å, b = 7.675 Å, c = 9.629 Å, α = 92.2 °, β = 103.3 °, γ = 119.1 °
   Li: 4 to 5 O at 1.89–2.26 Å
   Co: 3 O at 1.78–1.96 Å
   O: 1 to 2 Co at 1.78–1.96 Å, 4 to 5 Li at 1.89–2.26 Å

---

Crystal structures of Li4Co13O28

1) P1, 438.6 Å³ per formula unit, energy above the lowest 9 meV/atom; a = 7.365 Å, b = 7.914 Å, c = 8.425 Å, α = 102.1 °, β = 104.4 °, γ = 105.3 °
   Li: 6 O at 2.00–2.21 Å
   Co: 6 O at 1.79–1.93 Å
   O: 2 to 3 Co at 1.79–1.93 Å, 0 to 2 Li at 2.00–2.21 Å

2) P1, 440.1 Å³ per formula unit, energy above the lowest 0 meV/atom; a = 7.369 Å, b = 8.074 Å, c = 8.307 Å, α = 102.4 °, β = 104.6 °, γ = 105.3 °
   Li: 4 to 6 O at 1.92–2.33 Å
   Co: 6 O at 1.77–1.93 Å
   O: 2 to 3 Co at 1.77–1.93 Å, 0 to 2 Li at 1.92–2.33 Å

---

Relaxed crystal structures (±0.7 kcal/mol per atom)

Li5CoO4
Space group Pnnm (No. 58), 40 atoms in the conventional cell
Cell: a = 7.037 Å, b = 7.869 Å, c = 6.573 Å
Li ×4 at 0.0000 0.0000 0.7828
Li ×4 at 0.2214 0.0879 0.5000
Li ×8 at 0.4742 0.1572 0.7368
Li ×4 at 0.7414 0.2050 0.5000
Co ×4 at 0.7251 0.1042 0.0000
O ×8 at 0.7152 0.0231 0.7381
O ×4 at 0.9717 0.2018 0.0000
O ×4 at 0.0180 0.2398 0.5000
Volume 91.0 Å³ per formula unit, formation energy −425 kcal/mol

Li9Co7O16
Space group P1 (No. 1), 32 atoms in the conventional cell
Cell: a = 4.848 Å, b = 7.448 Å, c = 7.452 Å, α = 97.41 °, β = 102.56 °, γ = 102.47 °
Li ×1 at 0.4967 0.2485 0.2437
Li ×1 at 0.0098 0.8800 0.6316
Li ×1 at 0.5013 0.4923 0.9956
Li ×1 at 0.9833 0.3701 0.1180
Li ×1 at 0.5034 0.0022 0.5103
Li ×1 at 0.9984 0.6219 0.8735
Li ×1 at 0.9999 0.1262 0.3754
Li ×1 at 0.5045 0.7580 0.7516
Li ×1 at 0.5043 0.1255 0.8734
Co ×1 at 0.9990 0.0013 0.9990
Co ×1 at 0.0045 0.2475 0.7527
Co ×1 at 0.5001 0.6249 0.3750
Co ×1 at 0.4992 0.8784 0.1219
Co ×1 at 0.0008 0.4997 0.5005
Co ×1 at 1.0000 0.7506 0.2498
Co ×1 at 0.5001 0.3732 0.6261
O ×1 at 0.2415 0.9854 0.2353
O ×1 at 0.7397 0.6087 0.6082
O ×1 at 0.2168 0.2396 0.9861
O ×1 at 0.7472 0.1034 0.1223
O ×1 at 0.2395 0.7349 0.4847
O ×1 at 0.7541 0.3699 0.8567
O ×1 at 0.7372 0.8584 0.3567
O ×1 at 0.2430 0.4849 0.7349
O ×1 at 0.7604 0.5152 0.2650
O ×1 at 0.2435 0.1450 0.6296
O ×1 at 0.7585 0.7660 0.0156
O ×1 at 0.2626 0.6434 0.1419
O ×1 at 0.7623 0.2653 0.5178
O ×1 at 0.2503 0.8784 0.8977
O ×1 at 0.2612 0.3916 0.3900
O ×1 at 0.7770 0.0096 0.7595
Volume 252.1 Å³ per formula unit, formation energy −1290 kcal/mol

Li17Co3O12
Space group P2_1 (No. 4), 64 atoms in the conventional cell
Cell: a = 7.945 Å, b = 6.479 Å, c = 11.230 Å, β = 90.23 °
Li ×2 at 0.9461 0.5316 0.5922
Li ×2 at 0.6030 0.5341 0.9249
Li ×2 at 0.2803 0.5408 0.2647
Li ×2 at 0.5618 0.5311 0.4106
Li ×2 at 0.8986 0.5317 0.0644
Li ×2 at 0.7368 0.7523 0.5193
Li ×2 at 0.8825 0.7728 0.3416
Li ×2 at 0.3855 0.7263 0.8413
Li ×2 at 0.0618 0.7435 0.1849
Li ×2 at 0.5647 0.7469 0.6835
Li ×2 at 0.2365 0.7485 0.0222
Li ×2 at 0.9441 0.9844 0.5966
Li ×2 at 0.5908 0.9608 0.9231
Li ×2 at 0.2678 0.9634 0.2635
Li ×2 at 0.5816 0.9705 0.3971
Li ×2 at 0.2279 0.9683 0.7402
Li ×2 at 0.8773 0.9667 0.0866
Co ×2 at 0.2506 0.7539 0.4999
Co ×2 at 0.9178 0.7518 0.8337
Co ×2 at 0.5866 0.7534 0.1686
O ×2 at 0.8183 0.5201 0.4283
O ×2 at 0.5044 0.5070 0.7649
O ×2 at 0.1594 0.5017 0.0961
O ×2 at 0.1423 0.7541 0.3386
O ×2 at 0.4989 0.7540 0.5175
O ×2 at 0.8195 0.7527 0.6828
O ×2 at 0.4734 0.7441 0.0067
O ×2 at 0.1460 0.7608 0.8630
O ×2 at 0.8310 0.7276 0.1748
O ×2 at 0.8249 0.9865 0.4442
O ×2 at 0.4839 0.9816 0.7615
O ×2 at 0.1492 0.9928 0.1018
Volume 289.0 Å³ per formula unit, formation energy −1408 kcal/mol

Li9Co7O16
Space group P-1 (No. 2), 32 atoms in the conventional cell
Cell: a = 4.844 Å, b = 5.601 Å, c = 9.415 Å, α = 81.46 °, β = 84.94 °, γ = 90.00 °
Li ×2 at 0.1355 0.9390 0.2448
Li ×2 at 0.6236 0.1828 0.2463
Li ×2 at 0.1281 0.4376 0.2493
Li ×2 at 0.6239 0.6942 0.2463
Li ×1 at 0.5000 0.0000 0.0000
Co ×2 at 0.0002 0.7536 1.0000
Co ×2 at 0.7502 0.8750 0.4998
Co ×2 at 0.7500 0.3750 0.5002
Co ×1 at 0.5000 0.5000 0.0000
O ×2 at 0.3073 0.7070 0.1110
O ×2 at 0.0646 0.8473 0.6092
O ×2 at 0.8386 0.9716 0.1139
O ×2 at 0.3074 0.2375 0.1110
O ×2 at 0.0655 0.3480 0.6094
O ×2 at 0.8131 0.4725 0.1099
O ×2 at 0.5641 0.5981 0.6093
O ×2 at 0.5644 0.0970 0.6107
Volume 251.6 Å³ per formula unit, formation energy −1291 kcal/mol

---

Crystal structures of Li7Co5O12 (±4 kcal/mol)

1) P2/m, 189.4 Å³ per formula unit, energy above the lowest 12.9 kcal/mol; a = 4.852 Å, b = 2.805 Å, c = 13.919 Å, β = 90.8 °
   Li: 6 O at 1.94–2.16 Å
   Co: 6 O at 1.79–1.91 Å
   O: 1 to 3 Co at 1.79–1.91 Å, 3 to 5 Li at 1.94–2.16 Å
2) P1, 188.6 Å³ per formula unit, energy above the lowest 2.4 kcal/mol; a = 4.909 Å, b = 5.603 Å, c = 7.401 Å, α = 79.0 °, β = 77.7 °, γ = 73.3 °
   Li: 6 O at 1.96–2.14 Å
   Co: 6 O at 1.85–1.93 Å
   O: 2 to 3 Co at 1.85–1.93 Å, 3 to 4 Li at 1.96–2.14 Å
3) C2/m, 189.3 Å³ per formula unit, energy above the lowest 0.0 kcal/mol; a = 4.857 Å, b = 8.379 Å, c = 9.437 Å, β = 99.7 °
   Li: 6 O at 1.97–2.12 Å
   Co: 6 O at 1.84–1.92 Å
   O: 2 to 3 Co at 1.84–1.92 Å, 3 to 4 Li at 1.97–2.12 Å

---

Crystal structures of Li8Co5O10 (±15 kJ/mol)

a) P-1, 233.4 Å³ per formula unit, relative energy 0.0 kJ/mol; a = 5.176 Å, b = 6.452 Å, c = 7.881 Å, α = 90.7 °, β = 103.4 °, γ = 113.4 °
   Li: 4 O at 1.89–1.99 Å
   Co: 4 O at 1.83–1.92 Å
   O: 2 Co at 1.83–1.92 Å, 3 to 4 Li at 1.89–1.99 Å
b) C2/m, 229.5 Å³ per formula unit, relative energy 35.7 kJ/mol; a = 9.736 Å, b = 3.563 Å, c = 13.806 Å, β = 106.6 °
   Li: 4 O at 1.88–2.05 Å
   Co: 4 O at 1.82–1.92 Å
   O: 2 Co at 1.82–1.92 Å, 2 to 4 Li at 1.88–2.05 Å

---

Li3Co3RO8 in R-3m (No. 166): R = Ti, Cr, Mn, Fe, Ni and Cu (±0.03 eV per atom)

Li3Co3TiO8: a 5.617 Å; c 14.398 Å; R–O distance 1.93 Å; energy of formation -29.87 eV per formula unit. Li3Co3CrO8: a 5.595 Å; c 14.234 Å; R–O distance 1.90 Å; energy of formation -26.55 eV per formula unit. Li3Co3MnO8: a 5.590 Å; c 14.206 Å; R–O distance 1.89 Å; energy of formation -26.64 eV per formula unit. Li3Co3FeO8: a 5.583 Å; c 14.143 Å; R–O distance 1.87 Å; energy of formation -24.78 eV per formula unit. Li3Co3NiO8: a 5.577 Å; c 14.074 Å; R–O distance 1.87 Å; energy of formation -24.01 eV per formula unit. Li3Co3CuO8: a 5.610 Å; c 14.062 Å; R–O distance 1.93 Å; energy of formation -21.64 eV per formula unit.

---

Crystal structures of Li3Co4O8 (±7 meV/atom)

a) R-3m, 124.7 Å³ per formula unit, energy above the lowest 12 meV/atom
   Li: 6 O at 2.06 Å
   Co: 6 O at 1.87–1.91 Å
   O: 3 Co at 1.87–1.91 Å, 2 to 3 Li at 2.06 Å
b) C2/m, 129.0 Å³ per formula unit, energy above the lowest 139 meV/atom
   Li: 6 O at 1.96–2.24 Å
   Co: 6 O at 1.83–2.07 Å
   O: 2 to 4 Co at 1.83–2.07 Å, 1 to 3 Li at 1.96–2.24 Å
c) C2/m, 126.5 Å³ per formula unit, energy above the lowest 0 meV/atom
   Li: 6 O at 2.07–2.11 Å
   Co: 6 O at 1.87–1.92 Å
   O: 3 Co at 1.87–1.92 Å, 2 to 3 Li at 2.07–2.11 Å
d) P-1, 127.4 Å³ per formula unit, energy above the lowest 134 meV/atom
   Li: 6 O at 1.95–2.22 Å
   Co: 6 O at 1.84–2.18 Å
   O: 2 to 4 Co at 1.84–2.18 Å, 1 to 3 Li at 1.95–2.22 Å
e) R-3m, 126.4 Å³ per formula unit, energy above the lowest 3 meV/atom
   Li: 6 O at 2.08 Å
   Co: 6 O at 1.87–1.91 Å
   O: 3 Co at 1.87–1.91 Å, 2 to 3 Li at 2.08 Å